# Crystal structures (computed, from a machine-learned potential, ±0.04 eV/atom)

TmP2O2
Space group P1 (No. 1), 20 atoms in the conventional cell
Cell: a = 6.318 Å, b = 7.695 Å, c = 8.664 Å, α = 99.63 °, β = 90.02 °, γ = 114.23 °
Tm ×1 at 0.3729 0.4986 0.2439; neighbours 4 O at 2.20–2.23 Å
Tm ×1 at 0.8870 0.0018 0.2429; neighbours 2 O at 2.22–2.23 Å, 4 P at 2.68–2.82 Å
Tm ×1 at 0.8813 0.5019 0.7411; neighbours 4 O at 2.20–2.23 Å
Tm ×1 at 0.8602 0.0026 0.7459; neighbours 2 O at 2.22–2.23 Å, 4 P at 2.68–2.81 Å
P ×1 at 0.0725 0.2677 0.5566; neighbours 1 O at 1.66 Å, 1 P at 2.25 Å, 1 Tm at 2.74 Å
P ×1 at 0.4880 0.8279 0.5379; neighbours 1 O at 1.56 Å, 2 P at 2.26–2.33 Å, 1 Tm at 2.68 Å
P ×1 at 0.9472 0.2706 0.0564; neighbours 1 O at 1.66 Å, 1 P at 2.25 Å, 1 Tm at 2.74 Å
P ×1 at 0.2050 0.1429 0.9918; neighbours 1 O at 1.58 Å, 2 P at 2.25–2.33 Å, 1 Tm at 2.78 Å
P ×1 at 0.7126 0.7360 0.9516; neighbours 1 O at 1.65 Å, 1 P at 2.27 Å, 1 Tm at 2.81 Å
P ×1 at 0.0883 0.8279 0.0374; neighbours 1 O at 1.56 Å, 2 P at 2.27–2.33 Å, 1 Tm at 2.68 Å
P ×1 at 0.7742 0.7393 0.4523; neighbours 1 O at 1.65 Å, 1 P at 2.26 Å, 1 Tm at 2.82 Å
P ×1 at 0.6870 0.1427 0.4920; neighbours 1 O at 1.58 Å, 2 P at 2.25–2.33 Å, 1 Tm at 2.79 Å
O ×1 at 0.1675 0.2681 0.3780; neighbours 1 P at 1.66 Å, 2 Tm at 2.22 Å
O ×1 at 0.2917 0.7203 0.4019; neighbours 1 P at 1.56 Å, 1 Tm at 2.23 Å
O ×1 at 0.8544 0.2736 0.8781; neighbours 1 P at 1.66 Å, 2 Tm at 2.22 Å
O ×1 at 0.4504 0.2890 0.0754; neighbours 1 P at 1.58 Å, 1 Tm at 2.20 Å
O ×1 at 0.5892 0.7346 0.1199; neighbours 1 P at 1.65 Å, 2 Tm at 2.22 Å
O ×1 at 0.1804 0.7225 0.9021; neighbours 1 P at 1.56 Å, 1 Tm at 2.23 Å
O ×1 at 0.8989 0.7401 0.6205; neighbours 1 P at 1.65 Å, 2 Tm at 2.22 Å
O ×1 at 0.5914 0.2918 0.5743; neighbours 1 P at 1.58 Å, 1 Tm at 2.20 Å
Volume 94.4 Å³ per formula unit, formation energy -1.692 eV/atom

TmZr6P9O36
Space group P-3c1 (No. 165), 104 atoms in the conventional cell
Cell: a = 8.839 Å, c = 22.321 Å
Tm ×2 at 0.0000 0.0000 0.0000; neighbours 6 O at 2.28 Å
Zr ×4 at 0.3333 0.6667 0.0324; neighbours 6 O at 2.05–2.09 Å
Zr ×4 at 0.0000 0.0000 0.1483; neighbours 6 O at 1.98–2.21 Å
Zr ×4 at 0.3333 0.6667 0.3121; neighbours 6 O at 2.04–2.08 Å
P ×12 at 0.3739 0.3194 0.0781; neighbours 4 O at 1.51–1.57 Å
P ×6 at 0.2923 0.0000 0.2500; neighbours 4 O at 1.50–1.54 Å
O ×12 at 0.4622 0.3073 0.0215; neighbours 1 P at 1.52 Å, 1 Zr at 2.09 Å
O ×12 at 0.3603 0.4839 0.0800; neighbours 1 P at 1.52 Å, 1 Zr at 2.05 Å
O ×12 at 0.1831 0.1583 0.0762; neighbours 1 P at 1.57 Å, 1 Zr at 2.21 Å, 1 Tm at 2.28 Å
O ×12 at 0.0282 0.2033 0.1950; neighbours 1 P at 1.54 Å, 1 Zr at 1.98 Å
O ×12 at 0.4637 0.3072 0.1340; neighbours 1 P at 1.51 Å, 1 Zr at 2.08 Å
O ×12 at 0.4689 0.1598 0.2414; neighbours 1 P at 1.50 Å, 1 Zr at 2.04 Å
Volume 755.2 Å³ per formula unit, formation energy -3.098 eV/atom

UPO10
Space group P4/ncc (No. 130), 48 atoms in the conventional cell, origin choice 2
Cell: a = 6.903 Å, c = 16.867 Å
U ×4 at 0.7500 0.7500 0.4434; neighbours 6 O at 1.78–2.21 Å
P ×4 at 0.7500 0.2500 0.5000; neighbours 4 O at 1.53 Å
O ×4 at 0.7500 0.7500 0.3376; neighbours 1 U at 1.78 Å
O ×4 at 0.7500 0.7500 0.5491; neighbours 1 U at 1.78 Å
O ×16 at 0.7387 0.0705 0.4469; neighbours 1 P at 1.53 Å, 1 U at 2.21 Å
O ×16 at 0.5561 0.3803 0.2806; neighbours 1 O at 1.20 Å
Volume 201.0 Å³ per formula unit, formation energy -1.691 eV/atom